## Isostructural RAuO2, R = Cr, Co, Ni and Cu, R-3m (No. 166) (computed, machine-learned potential, ±3 kJ/mol per atom)

CrAuO2: a 2.988 Å; c 18.249 Å; volume per formula unit 47.0 Å³; R–O distance 1.99 Å; formation energy -582 kJ/mol. CoAuO2: a 2.877 Å; c 18.042 Å; volume per formula unit 43.1 Å³; R–O distance 1.91 Å; formation energy -337 kJ/mol. NiAuO2: a 2.937 Å; c 17.988 Å; volume per formula unit 44.8 Å³; R–O distance 1.96 Å; formation energy -276 kJ/mol. CuAuO2: a 2.966 Å; c 18.068 Å; volume per formula unit 45.9 Å³; R–O distance 1.99 Å; formation energy -143 kJ/mol.

## Median bond lengths in relaxed crystals

bond  neighbours  average length, median (Å)  average length, middle 80% (Å)  crystals  example
Au–O  2           2.02                        2.00–2.06                       44        LiCuAuO2
Au–O  4           1.99                        1.98–2.02                       106       NaAuH12C4S4O12
Au–O  6           2.07                        2.02–2.12                       11        Ba2AuO4

## Mixtures of solids and their lowest-energy products at 0 K

Au2O3 + Re2O7: no products of lower energy found
SrF2 + TbF3: no products of lower energy found
V2O5 + H2O: no products of lower energy found
AsCl5 + AgCl: no products of lower energy found
NaCl + Pb: no products of lower energy found
SmN + Tb -> Sm + TbN   -34 ± 20 kJ/mol

## Median bond lengths in relaxed crystals

| bond | neighbours | average length, median (Å) | average length, middle 80% (Å) | crystals | example |
| --- | --- | --- | --- | --- | --- |
| Au(I)–O | 2 | 2.00 | 2.00–2.07 | 13 | CsK2AuO2 |

## Mixtures of solids and their lowest-energy products at 0 K

Au2O3 + 2 Tm = 2 Au + Tm2O3
Formation energies (kcal/mol): Au2O3 -7; Tm 0; Au 0; Tm2O3 -454.
ΔE = 2×(0) + 1×(-454) − 1×(-7) − 2×(0) = -447 ± 3 kcal/mol

Ce2S3 + 2 Na = 2 CeS + Na2S
Formation energies (kcal/mol): Ce2S3 -284.2; Na 0.0; CeS -109.6; Na2S -88.8.
ΔE = 2×(-109.6) + 1×(-88.8) − 1×(-284.2) − 2×(0.0) ≈ -24 ± 6 kcal/mol

3 SbCl5 + 2 Ru = 2 RuCl3 + 3 SbCl3
Formation energies (kcal/mol): SbCl5 -112.1; Ru 0.0; RuCl3 -61.4; SbCl3 -93.4.
ΔE = 2×(-61.4) + 3×(-93.4) − 3×(-112.1) − 2×(0.0) ≈ -67 ± 9 kcal/mol

KI + SiI4: no products of lower energy found

Au2O3 + ZnO: no products of lower energy found
PdI2 + RhI3: no products of lower energy found
TiSe2 + Bi2Se3: no products of lower energy found
Ga2S3 + 3 Ba → 2 Ga + 3 BaS   -1002 ± 30 kJ/mol
ScF3 + SbF3: no products of lower energy found
3 ZnI2 + 2 Tb → 3 Zn + 2 TbI3   -508 ± 20 kJ/mol
CaTe + NiTe: no products of lower energy found
SrSe + Cr: no products of lower energy found